Relaxed crystal structures (calculated, ±0.03 eV per atom)

### La2Ti2O7
Space group Fd-3m (No. 227), 88 atoms in the conventional cell
Cell: a = 10.386 Å
La ×16; neighbours 8 O at 2.25–2.60 Å
Ti ×16; neighbours 6 O at 1.98 Å
O ×8; neighbours 4 La at 2.25 Å
O ×48; neighbours 2 Ti at 1.98 Å, 2 La at 2.60 Å
Volume 140.0 Å³ per formula unit, formation energy -39.31 eV per formula unit
Same arrangement of atoms: Eu2Ir2O7, Tm2Pt2O7, Ca2Ru2O7, Cd2Os2O7

### MoWTe2Se2
Space group P3m1 (No. 156), 6 atoms in the conventional cell
Cell: a = 3.393 Å, c = 13.494 Å
Te ×1; neighbours 3 Mo at 2.70 Å
Te ×1; neighbours 3 W at 2.70 Å
Mo ×1; neighbours 3 Se at 2.54 Å, 3 Te at 2.70 Å
W ×1; neighbours 3 Se at 2.54 Å, 3 Te at 2.70 Å
Se ×1; neighbours 3 W at 2.54 Å
Se ×1; neighbours 3 Mo at 2.54 Å
Volume 134.6 Å³ per formula unit, formation energy -2.62 eV per formula unit